Crystal structures (calculated, ±1.2 kcal/mol per atom)

CsTmCdTe3
Space group Cmcm (No. 63), 24 atoms in the conventional cell
Cell: a = 4.434 Å, b = 16.633 Å, c = 11.614 Å
Cs ×4; neighbours 8 Te at 3.79–4.00 Å, 3 Cd at 4.13–4.83 Å, 2 Cs at 4.43 Å, 2 Tm at 5.08 Å
Tm ×4; neighbours 6 Te at 3.06–3.10 Å, 4 Cd at 3.72 Å, 2 Tm at 4.43 Å, 2 Cs at 5.08 Å
Cd ×4; neighbours 4 Te at 2.77–2.83 Å, 4 Tm at 3.72 Å, 3 Cs at 4.13–4.83 Å
Te ×8; neighbours 1 Cd at 2.77 Å, 2 Tm at 3.06 Å, 3 Cs at 3.89–4.00 Å
Te ×4; neighbours 2 Cd at 2.83 Å, 2 Tm at 3.10 Å, 2 Cs at 3.79 Å
Volume 214.2 Å³ per formula unit, formation energy -177 kcal/mol

CaSnS3
Space group P4_1 (No. 76), 100 atoms in the conventional cell
Cell: a = 14.170 Å, c = 13.169 Å
Ca ×4; neighbours 6 S at 2.70–3.29 Å
Ca ×4; neighbours 7 S at 2.72–3.44 Å
Ca ×4; neighbours 7 S at 2.77–3.48 Å
Ca ×4; neighbours 6 S at 2.71–3.10 Å
Ca ×4; neighbours 7 S at 2.75–3.12 Å
Sn ×4; neighbours 4 S at 2.34–2.45 Å
Sn ×4; neighbours 4 S at 2.35–2.41 Å
Sn ×4; neighbours 5 S at 2.36–2.65 Å
Sn ×4; neighbours 4 S at 2.34–2.47 Å
Sn ×4; neighbours 5 S at 2.38–2.69 Å
S ×4; neighbours 1 Sn at 2.40 Å, 3 Ca at 2.71–2.82 Å
S ×4; neighbours 1 Sn at 2.36 Å, 3 Ca at 2.82–3.29 Å
S ×4; neighbours 1 Sn at 2.35 Å, 3 Ca at 2.84–2.90 Å
S ×4; neighbours 2 Sn at 2.41–2.56 Å, 2 Ca at 2.90–3.08 Å
S ×4; neighbours 2 Sn at 2.41 Å, 1 Ca at 3.44 Å
S ×4; neighbours 1 Sn at 2.34 Å, 2 Ca at 2.75–2.85 Å
S ×4; neighbours 1 Sn at 2.43 Å, 3 Ca at 2.72–2.85 Å
S ×4; neighbours 1 Sn at 2.39 Å, 3 Ca at 2.70–2.83 Å
S ×4; neighbours 2 Sn at 2.45–2.69 Å, 2 Ca at 3.09 Å
S ×4; neighbours 1 Sn at 2.34 Å, 3 Ca at 2.82–2.99 Å
S ×4; neighbours 2 Sn at 2.36–2.65 Å, 1 Ca at 2.93 Å
S ×4; neighbours 2 Sn at 2.47 Å, 1 Ca at 3.10 Å
S ×4; neighbours 2 Sn at 2.46–2.49 Å, 2 Ca at 2.86–3.12 Å
S ×4; neighbours 2 Sn at 2.48–2.53 Å, 2 Ca at 2.79–3.48 Å
S ×4; neighbours 1 Sn at 2.38 Å, 2 Ca at 2.71–2.77 Å
Volume 132.2 Å³ per formula unit, formation energy -126 kcal/mol

K2CuFeC6N6
Space group P-1 (No. 2), 16 atoms in the conventional cell
Cell: a = 6.905 Å, b = 7.003 Å, c = 7.047 Å, α = 60.33 °, β = 62.00 °, γ = 89.63 °
K ×2; neighbours 6 N at 2.82–3.45 Å
Fe ×1; neighbours 6 C at 1.88–1.90 Å
Cu ×1; neighbours 6 N at 1.98–2.41 Å
C ×2; neighbours 1 N at 1.17 Å, 1 Fe at 1.90 Å
C ×2; neighbours 1 N at 1.17 Å, 1 Fe at 1.89 Å
C ×2; neighbours 1 N at 1.17 Å, 1 Fe at 1.88 Å
N ×2; neighbours 1 C at 1.17 Å, 1 Cu at 2.02 Å, 2 K at 3.08–3.16 Å
N ×2; neighbours 1 C at 1.17 Å, 1 Cu at 2.41 Å, 2 K at 2.82–3.45 Å
N ×2; neighbours 1 C at 1.17 Å, 1 Cu at 1.98 Å, 2 K at 3.11 Å
Volume 249.8 Å³ per formula unit, formation energy -12 kcal/mol